## Relaxed crystal structures (computed, machine-learned potential, ±0.7 kcal/mol per atom)

Sr3Bi2Se6O19
Space group P2_1/m (No. 11), 60 atoms in the conventional cell
Cell: a = 6.963 Å, b = 17.463 Å, c = 7.231 Å, β = 92.01 °
Sr ×4 at 0.9041 0.6060 0.5635; neighbours 8 O at 2.57–2.67 Å
Sr ×2 at 0.1342 0.7500 0.1604; neighbours 9 O at 2.59–2.81 Å
Bi ×4 at 0.4075 0.5853 0.8397; neighbours 8 O at 2.31–2.86 Å
Se ×4 at 0.1152 0.4310 0.8924; neighbours 3 O at 1.67–1.75 Å
Se ×2 at 0.6770 0.7500 0.9011; neighbours 3 O at 1.67–1.73 Å
Se ×2 at 0.1872 0.7500 0.6911; neighbours 3 O at 1.69–1.71 Å
Se ×4 at 0.4141 0.5800 0.3455; neighbours 3 O at 1.68–1.73 Å
O ×4 at 0.3556 0.4544 0.9414; neighbours 1 Se at 1.75 Å, 2 Bi at 2.35–2.43 Å
O ×4 at 0.0881 0.4936 0.7154; neighbours 1 Se at 1.69 Å, 2 Sr at 2.57–2.67 Å, 1 Bi at 2.86 Å
O ×4 at 0.1352 0.3480 0.7812; neighbours 1 Se at 1.67 Å, 2 Sr at 2.59–2.62 Å
O ×2 at 0.4661 0.7500 0.0030; neighbours 1 Se at 1.67 Å, 1 Sr at 2.61 Å
O ×4 at 0.6456 0.6724 0.7553; neighbours 1 Se at 1.73 Å, 1 Bi at 2.35 Å, 1 Sr at 2.59 Å
O ×2 at 0.0208 0.7500 0.5157; neighbours 1 Se at 1.69 Å, 3 Sr at 2.67–2.71 Å
O ×4 at 0.1085 0.6761 0.8242; neighbours 1 Se at 1.71 Å, 1 Bi at 2.62 Å, 2 Sr at 2.62–2.75 Å
O ×4 at 0.2740 0.6054 0.5216; neighbours 1 Se at 1.69 Å, 1 Bi at 2.48 Å, 1 Sr at 2.60 Å
O ×4 at 0.2781 0.6104 0.1627; neighbours 1 Se at 1.68 Å, 1 Bi at 2.57 Å, 1 Sr at 2.64 Å
O ×4 at 0.3787 0.4820 0.3357; neighbours 1 Se at 1.73 Å, 1 Bi at 2.31 Å, 1 Sr at 2.62 Å
O ×2 at 0.4923 0.7500 0.3515; neighbours 1 Sr at 2.81 Å
Volume 439.4 Å³ per formula unit, formation energy -1039 kcal/mol

Bi2Te2SeO10
Space group C2/c (No. 15), 60 atoms in the conventional cell
Cell: a = 15.947 Å, b = 7.488 Å, c = 8.131 Å, β = 112.46 °
Bi ×8 at 0.8147 0.6492 0.8484; neighbours 7 O at 2.20–2.89 Å
Te ×8 at 0.6151 0.5725 0.4628; neighbours 3 O at 1.86–1.90 Å
Se ×4 at 0.0000 0.5981 0.2500; neighbours 4 O at 1.64 Å
O ×8 at 0.9872 0.7221 0.0756; neighbours 1 Se at 1.64 Å, 1 Bi at 2.72 Å
O ×8 at 0.5918 0.9743 0.3133; neighbours 1 Se at 1.64 Å, 2 Bi at 2.51–2.89 Å
O ×8 at 0.6945 0.7350 0.6194; neighbours 1 Te at 1.86 Å, 1 Bi at 2.20 Å
O ×8 at 0.6296 0.6228 0.2477; neighbours 1 Te at 1.89 Å, 1 Bi at 2.20 Å
O ×8 at 0.7012 0.3856 0.5058; neighbours 1 Te at 1.90 Å, 2 Bi at 2.20–2.60 Å
Volume 224.3 Å³ per formula unit, formation energy -392 kcal/mol

Bi2Si3O9
Space group P6_3/m (No. 176), 28 atoms in the conventional cell
Cell: a = 6.818 Å, c = 9.383 Å
Si ×6 at 0.2800 0.0679 0.2500; neighbours 4 O at 1.61–1.64 Å
Bi ×4 at 0.3333 0.6667 0.0263; neighbours 6 O at 2.12–2.70 Å
O ×6 at 0.2474 0.0588 0.7500; neighbours 2 Si at 1.63–1.64 Å
O ×12 at 0.9187 0.3353 0.1072; neighbours 1 Si at 1.61 Å, 2 Bi at 2.12–2.70 Å
Volume 188.9 Å³ per formula unit, formation energy -806 kcal/mol